Crystal structure (calculated, ±0.7 kcal/mol per atom)

BaCeEuSbO6
Space group P-1 (No. 2), 20 atoms in the conventional cell
Cell: a = 5.989 Å, b = 5.994 Å, c = 8.462 Å, α = 89.58 °, β = 89.44 °, γ = 89.80 °
Ba ×2 at 0.4955 0.4804 0.2494
Ce ×1 at 0.0000 0.5000 0.0000
Ce ×1 at 0.5000 0.0000 0.5000
Eu ×2 at 0.0085 0.9709 0.2525
Sb ×1 at 0.5000 0.0000 0.0000
Sb ×1 at 0.0000 0.5000 0.5000
O ×2 at 0.7549 0.7974 0.9502
O ×2 at 0.7387 0.3007 0.5258
O ×2 at 0.7042 0.2557 0.9659
O ×2 at 0.8100 0.7671 0.5454
O ×2 at 0.5838 0.9938 0.2281
O ×2 at 0.9405 0.5393 0.2712
Volume 151.9 Å³ per formula unit, formation energy -679 kcal/mol

* * *

Crystal structures (±5 kJ/mol per atom)

### BaCeEuSbO6
Space group F-43m (No. 216), 40 atoms in the conventional cell
Cell: a = 8.520 Å
Ba ×4; neighbours 12 O at 3.02 Å
Ce ×4; neighbours 6 O at 2.29 Å
Eu ×4; neighbours 12 O at 3.02 Å
Sb ×4; neighbours 6 O at 1.97 Å
O ×24; neighbours 1 Sb at 1.97 Å, 1 Ce at 2.29 Å, 2 Eu at 3.02 Å, 2 Ba at 3.02 Å
Volume 154.6 Å³ per formula unit, formation energy -2798 kJ/mol
Same arrangement of atoms: KFeBiWO6, KHfSnSbO6, BaCaNiBiO6, BaLaCrTiO6

### BaCeEuWO6
Space group P-1 (No. 2), 20 atoms in the conventional cell
Cell: a = 5.993 Å, b = 5.995 Å, c = 8.356 Å, α = 88.97 °, β = 89.50 °, γ = 89.46 °
Ba ×2; neighbours 12 O at 2.66–3.62 Å
Ce ×1; neighbours 6 O at 2.33–2.35 Å
Ce ×1; neighbours 6 O at 2.31–2.37 Å
Eu ×2; neighbours 8 O at 2.54–3.24 Å
W ×1; neighbours 6 O at 1.95–2.00 Å
W ×1; neighbours 6 O at 1.93–2.01 Å
O ×2; neighbours 1 W at 2.00 Å, 1 Ce at 2.33 Å, 2 Eu at 2.58–3.24 Å, 2 Ba at 2.76–3.50 Å
O ×2; neighbours 1 W at 2.00 Å, 1 Ce at 2.31 Å, 2 Ba at 2.68–3.01 Å, 1 Eu at 2.78 Å
O ×2; neighbours 1 W at 2.00 Å, 1 Ce at 2.33 Å, 2 Ba at 2.66–3.07 Å, 1 Eu at 2.73 Å
O ×2; neighbours 1 W at 2.01 Å, 1 Ce at 2.34 Å, 2 Eu at 2.54–3.01 Å, 2 Ba at 2.83–3.62 Å
O ×2; neighbours 1 W at 1.95 Å, 1 Ce at 2.37 Å, 1 Eu at 2.57 Å, 2 Ba at 2.98–3.15 Å
O ×2; neighbours 1 W at 1.93 Å, 1 Ce at 2.35 Å, 1 Eu at 2.64 Å, 2 Ba at 2.67–3.38 Å
Volume 150.1 Å³ per formula unit, formation energy -2926 kJ/mol

### BaCeEuWO6
Space group F-43m (No. 216), 40 atoms in the conventional cell
Cell: a = 8.489 Å
Ba ×4; neighbours 12 O at 3.01 Å
Ce ×4; neighbours 6 O at 2.29 Å
Eu ×4; neighbours 12 O at 3.01 Å
W ×4; neighbours 6 O at 1.96 Å
O ×24; neighbours 1 W at 1.96 Å, 1 Ce at 2.29 Å, 2 Eu at 3.01 Å, 2 Ba at 3.01 Å
Volume 152.9 Å³ per formula unit, formation energy -2882 kJ/mol
Same arrangement of atoms: KEuDyWO6, KLaTbBiO6, CaEuYNbO6, SrNdCrZrO6

### Ba2Ce3Si3O12F
Space group P6_3/m (No. 176), 42 atoms in the conventional cell
Cell: a = 9.835 Å, c = 7.300 Å
Ba ×4; neighbours 9 O at 2.64–3.02 Å
Ce ×6; neighbours 6 O at 2.34–2.51 Å, 1 F at 2.48 Å
Si ×6; neighbours 4 O at 1.61–1.64 Å
O ×12; neighbours 1 Si at 1.64 Å, 2 Ce at 2.49–2.51 Å, 1 Ba at 3.02 Å
O ×6; neighbours 1 Si at 1.61 Å, 1 Ce at 2.45 Å, 2 Ba at 2.64 Å
O ×6; neighbours 1 Si at 1.63 Å, 1 Ce at 2.34 Å, 2 Ba at 2.77 Å
F ×2; neighbours 3 Ce at 2.48 Å
Volume 305.7 Å³ per formula unit, formation energy -7368 kJ/mol

### NaBaCeFeO6
Space group F-43m (No. 216), 40 atoms in the conventional cell
Cell: a = 8.099 Å
Ba ×4; neighbours 12 O at 2.87 Å
Na ×4; neighbours 12 O at 2.87 Å
Ce ×4; neighbours 6 O at 2.19 Å
Fe ×4; neighbours 6 O at 1.86 Å
O ×24; neighbours 1 Fe at 1.86 Å, 1 Ce at 2.19 Å, 2 Ba at 2.87 Å, 2 Na at 2.87 Å
Volume 132.8 Å³ per formula unit, formation energy -2308 kJ/mol
Same arrangement of atoms: CaEuDyVO6, KSrLaWO6, SrCoEuDyO6, NaInSnWO6

### Ba2Ce2FeTi2Si8O26
Space group C2 (No. 5), 82 atoms in the conventional cell
Cell: a = 10.515 Å, b = 9.576 Å, c = 11.690 Å, β = 109.08 °
Ba ×4; neighbours 10 O at 2.78–3.01 Å
Ce ×4; neighbours 8 O at 2.40–3.03 Å
Ti ×4; neighbours 6 O at 1.90–2.03 Å, 1 Ti at 2.81 Å
Fe ×2; neighbours 4 O at 1.93–2.03 Å
Si ×4; neighbours 4 O at 1.60–1.65 Å
Si ×4; neighbours 4 O at 1.59–1.66 Å
Si ×4; neighbours 4 O at 1.58–1.65 Å
Si ×4; neighbours 4 O at 1.60–1.65 Å
O ×2; neighbours 2 Ti at 1.90 Å, 2 Ba at 2.83 Å
O ×2; neighbours 2 Ti at 1.90 Å, 2 Ba at 2.89 Å
O ×4; neighbours 1 Si at 1.60 Å, 2 Ce at 2.40–2.63 Å
O ×4; neighbours 1 Si at 1.61 Å, 1 Ti at 1.97 Å, 2 Ba at 2.78–2.91 Å
O ×4; neighbours 1 Si at 1.58 Å, 2 Ce at 2.45–3.03 Å
O ×4; neighbours 1 Si at 1.60 Å, 1 Fe at 2.03 Å, 1 Ce at 2.49 Å
O ×4; neighbours 2 Si at 1.64 Å, 1 Ba at 2.92 Å
O ×4; neighbours 2 Si at 1.64–1.65 Å, 1 Ba at 2.86 Å
O ×4; neighbours 2 Si at 1.65 Å, 1 Ba at 2.79 Å
O ×4; neighbours 2 Si at 1.63–1.65 Å, 1 Ba at 3.01 Å
O ×4; neighbours 1 Si at 1.61 Å, 1 Ti at 1.95 Å, 1 Ce at 2.49 Å
O ×4; neighbours 1 Si at 1.60 Å, 1 Ti at 2.03 Å, 1 Ce at 2.46 Å
O ×4; neighbours 1 Si at 1.59 Å, 1 Fe at 1.93 Å, 1 Ce at 2.47 Å
O ×4; neighbours 1 Si at 1.61 Å, 1 Ti at 1.94 Å, 2 Ba at 2.86–2.92 Å
Volume 556.2 Å³ per formula unit, formation energy -13014 kJ/mol

### Ba8Ce7YHO24
Space group P1 (No. 1), 41 atoms in the conventional cell
Cell: a = 6.231 Å, b = 6.256 Å, c = 17.303 Å, α = 90.01 °, β = 90.13 °, γ = 90.89 °
Ba ×1; neighbours 12 O at 2.67–3.59 Å
Ba ×1; neighbours 11 O at 2.59–3.60 Å
Ba ×1; neighbours 10 O at 2.69–3.60 Å
Ba ×1; neighbours 11 O at 2.67–3.62 Å
Ba ×1; neighbours 11 O at 2.61–3.58 Å
Ba ×1; neighbours 12 O at 2.69–3.61 Å
Ba ×1; neighbours 11 O at 2.67–3.60 Å
Ba ×1; neighbours 12 O at 2.68–3.58 Å
Ce ×1; neighbours 6 O at 2.17–2.27 Å
Ce ×1; neighbours 6 O at 2.20–2.27 Å
Ce ×1; neighbours 6 O at 2.14–2.39 Å
Ce ×1; neighbours 6 O at 2.21–2.28 Å
Ce ×1; neighbours 6 O at 2.21–2.30 Å
Ce ×1; neighbours 6 O at 2.22–2.26 Å
Ce ×1; neighbours 6 O at 2.17–2.39 Å
Y ×1; neighbours 6 O at 2.23–2.29 Å
H ×1; neighbours 1 O at 0.99 Å
O ×1; neighbours 2 Ce at 2.22–2.27 Å, 4 Ba at 2.67–3.60 Å
O ×1; neighbours 1 Ce at 2.17 Å, 1 Y at 2.23 Å, 4 Ba at 2.68–3.57 Å
O ×1; neighbours 2 Ce at 2.25 Å, 4 Ba at 2.69–3.61 Å
O ×1; neighbours 2 Ce at 2.20 Å, 4 Ba at 2.72–3.58 Å
O ×1; neighbours 2 Ce at 2.25 Å, 4 Ba at 2.69–3.61 Å
O ×1; neighbours 1 Ce at 2.24 Å, 1 Y at 2.29 Å, 4 Ba at 2.80–3.11 Å
O ×1; neighbours 2 Ce at 2.24 Å, 4 Ba at 2.84–3.39 Å
O ×1; neighbours 1 Ce at 2.21 Å, 1 Y at 2.27 Å, 4 Ba at 2.74–3.25 Å
O ×1; neighbours 2 Ce at 2.25 Å, 4 Ba at 2.74–3.53 Å
O ×1; neighbours 2 Ce at 2.23–2.25 Å, 4 Ba at 2.91–3.41 Å
O ×1; neighbours 2 Ce at 2.21–2.26 Å, 4 Ba at 2.69–3.59 Å
O ×1; neighbours 2 Ce at 2.17–2.30 Å, 3 Ba at 2.61–3.60 Å
O ×1; neighbours 2 Ce at 2.22–2.23 Å, 4 Ba at 2.69–3.60 Å
O ×1; neighbours 2 Ce at 2.21–2.28 Å, 4 Ba at 2.67–3.62 Å
O ×1; neighbours 2 Ce at 2.24 Å, 4 Ba at 2.83–3.56 Å
O ×1; neighbours 2 Ce at 2.24–2.26 Å, 4 Ba at 2.77–3.49 Å
O ×1; neighbours 2 Ce at 2.24 Å, 4 Ba at 2.74–3.49 Å
O ×1; neighbours 1 Ce at 2.21 Å, 1 Y at 2.25 Å, 4 Ba at 2.85–3.18 Å
O ×1; neighbours 1 H at 0.99 Å, 2 Ce at 2.39 Å, 2 Ba at 2.83–2.91 Å
O ×1; neighbours 2 Ce at 2.23 Å, 3 Ba at 2.68–3.39 Å
O ×1; neighbours 2 Ce at 2.23 Å, 4 Ba at 2.74–3.55 Å
O ×1; neighbours 1 Ce at 2.24 Å, 1 Y at 2.26 Å, 3 Ba at 2.73–3.58 Å
O ×1; neighbours 2 Ce at 2.20–2.27 Å, 4 Ba at 2.67–3.59 Å
O ×1; neighbours 1 Ce at 2.14 Å, 1 Y at 2.29 Å, 3 Ba at 2.59–3.58 Å
Volume 674.4 Å³ per formula unit, formation energy -13514 kJ/mol

### Ba2CeHfO6
Space group Pn-3 (No. 201), 40 atoms in the conventional cell
Cell: a = 8.565 Å
Ba ×2; neighbours 12 O at 3.03 Å
Ba ×6; neighbours 12 O at 2.80–3.26 Å
Ce ×4; neighbours 6 O at 2.22 Å
Hf ×4; neighbours 6 O at 2.09 Å
O ×24; neighbours 1 Hf at 2.09 Å, 1 Ce at 2.22 Å, 4 Ba at 2.80–3.26 Å
Volume 157.1 Å³ per formula unit, formation energy -3478 kJ/mol
Same arrangement of atoms: Ba2PrWO6, Ba2DyNbO6, Ba2DyBiO6, TbEu2SbO6